Reactions of solids, 0 K (calculated, machine-learned potential)

2 CsCl + YbCl3 → Cs2YbCl5   -0.91 ± 0.06 eV
MnI2 + TlI → TlMnI3   -0.05 ± 0.04 eV
3 Rb2O + Dy2O3 → 2 Rb3DyO3   -0.69 ± 0.2 eV
3 Gd2O3 + As2O5 → 2 Gd3AsO7   -3.40 ± 0.4 eV
3 B2O3 + Gd2O3 → 2 GdB3O6   -2.77 ± 0.3 eV
Sb2Se3 + 3 K2Se → 2 K3SbSe3   -2.57 ± 0.4 eV
4 MoO3 + Lu2O3 → Lu2Mo4O15   -1.31 ± 0.3 eV
UO3 + SeO2 → USeO5   -0.66 ± 0.2 eV
2 SnO2 + Pr2O3 → Pr2Sn2O7   -1.38 ± 0.18 eV
YBr3 + 3 LiBr → Li3YBr6   0.06 ± 0.07 eV

---

4 BaO + In2O3 = Ba4In2O7
Formation energies (kcal/mol): BaO -132; In2O3 -222; Ba4In2O7 -757.
ΔE = 1×(-757) − 4×(-132) − 1×(-222) = -7 ± 5 kcal/mol

5 Sb2S3 + Tl2S = 2 TlSb5S8
Formation energies (kcal/mol): Sb2S3 -35; Tl2S -20; TlSb5S8 -104.
ΔE = 2×(-104) − 5×(-35) − 1×(-20) = -13 ± 15 kcal/mol

OsBr4 + 2 KBr = K2OsBr6
Formation energies (kcal/mol): OsBr4 -14.3; KBr -92.5; K2OsBr6 -212.2.
ΔE = 1×(-212.2) − 1×(-14.3) − 2×(-92.5) ≈ -13 ± 1.5 kcal/mol

PbF2 + 2 LaF3 = PbLa2F8
Formation energies (kcal/mol): PbF2 -161; LaF3 -412; PbLa2F8 -978.
ΔE = 1×(-978) − 1×(-161) − 2×(-412) = 7 ± 1.8 kcal/mol